Crystal structures (calculated, ±6 kJ/mol per atom)

Th3In
Space group Pm-3m (No. 221), 4 atoms in the conventional cell
Cell: a = 4.925 Å
Th ×3 at 0.0000 0.5000 0.5000; neighbours 14 Th at 3.48–4.92 Å, 4 In at 3.48 Å
In ×1 at 0.0000 0.0000 0.0000; neighbours 12 Th at 3.48 Å
Volume 119.4 Å³ per formula unit, formation energy -98 kJ/mol
Same arrangement of atoms: PmTh3, Tm3P, Hf3Ag, LiPr3

---

CuYO
Space group R3m (No. 160), 9 atoms in the conventional cell
Cell: a = 3.573 Å, c = 14.932 Å
Y ×3 at 0.3333 0.6667 0.1632; neighbours 3 O at 2.20 Å
Cu ×3 at 0.0000 0.0000 0.0158; neighbours 1 O at 2.01 Å
O ×3 at 0.6667 0.3333 0.2145; neighbours 1 Cu at 2.01 Å, 3 Y at 2.20 Å
Volume 55.0 Å³ per formula unit, formation energy -520 kJ/mol

---

SrMg5
Space group Amm2 (No. 38), 12 atoms in the conventional cell
Cell: a = 5.173 Å, b = 3.418 Å, c = 18.610 Å
Sr ×2 at 0.5000 0.5000 0.7253; neighbours 2 Sr at 3.42 Å, 10 Mg at 3.48–3.71 Å
Mg ×2 at 0.0000 0.0000 0.9994; neighbours 12 Mg at 3.13–3.42 Å
Mg ×2 at 0.0000 0.0000 0.6404; neighbours 6 Mg at 3.10–3.42 Å, 4 Sr at 3.48 Å
Mg ×2 at 0.0000 0.5000 0.8536; neighbours 8 Mg at 3.21–3.42 Å, 2 Sr at 3.52 Å
Mg ×2 at 0.5000 0.0000 0.9001; neighbours 10 Mg at 3.18–3.42 Å, 2 Sr at 3.67 Å
Mg ×2 at 0.5000 0.0000 0.5481; neighbours 10 Mg at 3.10–3.42 Å, 2 Sr at 3.71 Å
Volume 164.5 Å³ per formula unit, formation energy 39 kJ/mol


Crystal structures (±5 kJ/mol per atom)

### YbAg2Al
Space group Fm-3m (No. 225), 16 atoms in the conventional cell
Cell: a = 6.777 Å
Yb ×4; neighbours 8 Ag at 2.93 Å, 6 Al at 3.39 Å
Al ×4; neighbours 8 Ag at 2.93 Å, 6 Yb at 3.39 Å
Ag ×8; neighbours 4 Al at 2.93 Å, 4 Yb at 2.93 Å, 6 Ag at 3.39 Å
Volume 77.8 Å³ per formula unit, formation energy -77 kJ/mol
Same arrangement of atoms: Zr2TcCo, WMn2Sn, BeTaOs2, VNi2Al

### NaP5
Space group Pnma (No. 62), 24 atoms in the conventional cell
Cell: a = 10.980 Å, b = 6.488 Å, c = 6.852 Å
Na ×4; neighbours 7 P at 2.79–3.34 Å, 2 Na at 3.82 Å
P ×8; neighbours 3 P at 2.22–2.24 Å, 1 Na at 3.18 Å
P ×4; neighbours 2 P at 2.17 Å, 3 Na at 2.79–3.34 Å
P ×4; neighbours 3 P at 2.17–2.22 Å, 1 Na at 2.95 Å
P ×4; neighbours 3 P at 2.17–2.22 Å, 1 Na at 2.80 Å
Volume 122.0 Å³ per formula unit, formation energy -128 kJ/mol

### CsMnF4
Space group P4/n (No. 85), 24 atoms in the conventional cell
Cell: a = 7.882 Å, c = 6.286 Å
Cs ×2; neighbours 12 F at 3.08–3.39 Å
Cs ×2; neighbours 12 F at 2.97–3.31 Å
Mn ×4; neighbours 6 F at 1.82–2.13 Å
F ×8; neighbours 2 Mn at 1.88–2.13 Å, 2 Cs at 3.14–3.39 Å
F ×8; neighbours 1 Mn at 1.82 Å, 4 Cs at 2.97–3.31 Å
Volume 97.6 Å³ per formula unit, formation energy -1706 kJ/mol

### LiTi2O4
Space group Fd-3m (No. 227), 56 atoms in the conventional cell
Cell: a = 8.367 Å
Li ×8; neighbours 4 O at 1.99 Å
Ti ×16; neighbours 6 O at 1.99 Å
O ×32; neighbours 1 Li at 1.99 Å, 3 Ti at 1.99 Å
Volume 73.2 Å³ per formula unit, formation energy -2078 kJ/mol
Same arrangement of atoms: ZnCr2S4, HgIn2O4, MgSc2O4, MgCo2S4

### VO2
Space group P2_1/c (No. 14), 24 atoms in the conventional cell
Cell: a = 5.395 Å, b = 5.026 Å, c = 9.035 Å, β = 90.22 °
V ×4; neighbours 6 O at 1.83–2.01 Å
V ×4; neighbours 6 O at 1.73–2.08 Å, 1 V at 2.86 Å
O ×4; neighbours 3 V at 1.87–1.93 Å
O ×4; neighbours 3 V at 1.73–2.04 Å
O ×4; neighbours 3 V at 1.83–2.08 Å
O ×4; neighbours 3 V at 1.85–1.96 Å
Volume 30.6 Å³ per formula unit, formation energy -713 kJ/mol

### GaN
Space group P1 (No. 1), 100 atoms in the conventional cell
Cell: a = 11.416 Å, b = 11.419 Å, c = 11.660 Å, α = 90.46 °, β = 93.57 °, γ = 92.41 °
Ga: neighbours 0 to 4 N at 1.84–2.35 Å, 0 to 3 Ga at 2.40–2.90 Å
N: neighbours 0 to 1 N at 1.10–1.21 Å, 0 to 4 Ga at 1.84–2.35 Å
Volume 30.3 Å³ per formula unit, formation energy 24 kJ/mol

### Co12In4C3
Space group P4/mmm (No. 123), 19 atoms in the conventional cell
Cell: a = 3.812 Å, c = 15.055 Å
In ×2; neighbours 12 Co at 2.66–2.70 Å
In ×2; neighbours 12 Co at 2.68 Å
Co ×2; neighbours 1 C at 1.88 Å, 8 Co at 2.61–2.74 Å, 4 In at 2.70 Å
Co ×2; neighbours 2 C at 1.91–1.96 Å, 8 Co at 2.67–2.70 Å, 4 In at 2.70 Å
Co ×2; neighbours 8 Co at 2.61–2.70 Å, 4 In at 2.66 Å
Co ×4; neighbours 2 C at 1.91 Å, 8 Co at 2.67–2.74 Å, 4 In at 2.68 Å
Co ×2; neighbours 2 C at 1.91 Å, 4 In at 2.69 Å, 8 Co at 2.70 Å
C ×2; neighbours 6 Co at 1.88–1.96 Å
C ×1; neighbours 6 Co at 1.91 Å
Volume 218.8 Å³ per formula unit, formation energy -8 kJ/mol

### MgInTiS4
Space group Imma (No. 74), 28 atoms in the conventional cell
Cell: a = 7.300 Å, b = 7.502 Å, c = 10.684 Å
Mg ×4; neighbours 4 S at 2.43 Å
Ti ×4; neighbours 6 S at 2.51 Å
In ×4; neighbours 6 S at 2.58–2.63 Å
S ×8; neighbours 1 Mg at 2.44 Å, 2 Ti at 2.51 Å, 1 In at 2.63 Å
S ×8; neighbours 1 Mg at 2.43 Å, 1 Ti at 2.51 Å, 2 In at 2.58 Å
Volume 146.3 Å³ per formula unit, formation energy -859 kJ/mol